# Crystal structures (computed, ±0.05 eV per atom)

Bi3O4F
Space group C2/c (No. 15), 32 atoms in the conventional cell
Cell: a = 17.472 Å, b = 5.552 Å, c = 5.728 Å, β = 101.11 °
Bi ×8 at 0.1581 0.2090 0.2866; neighbours 3 O at 2.08–2.14 Å, 1 F at 2.52 Å
Bi ×4 at 0.5000 0.2110 0.2500; neighbours 8 O at 2.20–2.88 Å
O ×8 at 0.0700 0.4337 0.1144; neighbours 3 Bi at 2.08–2.35 Å
O ×8 at 0.1015 0.0440 0.5464; neighbours 4 Bi at 2.08–2.88 Å
F ×4 at 0.2500 0.7500 0.5000; neighbours 2 Bi at 2.52 Å
Volume 136.3 Å³ per formula unit, formation energy -11.02 eV per formula unit

ZnCu2W2O8
Space group P2_1/c (No. 14), 52 atoms in the conventional cell
Cell: a = 6.527 Å, b = 8.379 Å, c = 12.558 Å, β = 94.89 °
Zn ×4 at 0.1121 0.8355 0.0568; neighbours 6 O at 2.03–2.26 Å
Cu ×4 at 0.7441 0.8235 0.8669; neighbours 5 O at 1.99–2.29 Å
Cu ×4 at 0.3801 0.9548 0.6036; neighbours 3 O at 1.92–2.28 Å
W ×4 at 0.0917 0.5503 0.8437; neighbours 5 O at 1.76–2.53 Å
W ×4 at 0.6368 0.9305 0.1300; neighbours 4 O at 1.75–1.82 Å
O ×4 at 0.0483 0.7610 0.4056; neighbours 1 W at 1.80 Å, 1 Zn at 2.07 Å, 1 Cu at 2.12 Å
O ×4 at 0.6692 0.9882 0.5942; neighbours 1 W at 1.76 Å, 1 Cu at 1.92 Å
O ×4 at 0.1793 0.4352 0.4712; neighbours 1 W at 1.82 Å, 2 Zn at 2.08–2.26 Å, 1 Cu at 2.25 Å
O ×4 at 0.0891 0.8987 0.6184; neighbours 1 W at 1.82 Å, 1 Cu at 1.98 Å, 1 Zn at 2.12 Å
O ×4 at 0.5526 0.1234 0.1580; neighbours 1 W at 1.75 Å, 1 Cu at 1.99 Å
O ×4 at 0.2408 0.1507 0.7504; neighbours 2 W at 1.78–2.53 Å, 1 Cu at 2.07 Å
O ×4 at 0.8659 0.4476 0.2950; neighbours 1 W at 1.79 Å, 1 Zn at 2.08 Å, 1 Cu at 2.29 Å
O ×4 at 0.4230 0.6870 0.5791; neighbours 1 W at 1.78 Å, 1 Zn at 2.03 Å, 1 Cu at 2.28 Å
Volume 171.1 Å³ per formula unit, formation energy -22.12 eV per formula unit

Sm2Th8O19
Space group P-4m2 (No. 115), 29 atoms in the conventional cell
Cell: a = 3.930 Å, c = 27.721 Å
Sm ×2 at 0.5000 0.0000 0.4457; neighbours 6 O at 2.23–2.48 Å
Th ×2 at 0.5000 0.0000 0.6479; neighbours 8 O at 2.34–2.50 Å
Th ×2 at 0.0000 0.5000 0.7487; neighbours 8 O at 2.37–2.45 Å
Th ×2 at 0.5000 0.0000 0.8492; neighbours 8 O at 2.39–2.43 Å
Th ×2 at 0.5000 0.0000 0.0503; neighbours 8 O at 2.40 Å
O ×2 at 0.5000 0.5000 0.8991; neighbours 4 Th at 2.40 Å
O ×1 at 0.0000 0.0000 0.0000; neighbours 4 Th at 2.41 Å
O ×2 at 0.0000 0.0000 0.2000; neighbours 4 Th at 2.39–2.43 Å
O ×2 at 0.5000 0.5000 0.3040; neighbours 4 Th at 2.37–2.45 Å
O ×2 at 0.0000 0.0000 0.3977; neighbours 2 Th at 2.34 Å, 2 Sm at 2.37 Å
O ×2 at 0.5000 0.5000 0.4076; neighbours 2 Sm at 2.23 Å, 2 Th at 2.50 Å
O ×1 at 0.0000 0.0000 0.5000; neighbours 4 Sm at 2.48 Å
O ×2 at 0.0000 0.0000 0.7006; neighbours 4 Th at 2.37–2.45 Å
O ×2 at 0.5000 0.5000 0.7979; neighbours 4 Th at 2.39–2.43 Å
O ×2 at 0.0000 0.0000 0.8999; neighbours 4 Th at 2.40 Å
O ×1 at 0.5000 0.5000 0.0000; neighbours 4 Th at 2.41 Å
Volume 428.1 Å³ per formula unit, formation energy -120.28 eV per formula unit

Tm5Sb3
Space group Pnma (No. 62), 32 atoms in the conventional cell
Cell: a = 11.558 Å, b = 9.117 Å, c = 7.960 Å
Tm ×8 at 0.0663 0.9412 0.8085; neighbours 5 Sb at 2.95–3.44 Å, 10 Tm at 3.25–4.43 Å
Tm ×4 at 0.9955 0.2500 0.5235; neighbours 5 Sb at 3.03–3.10 Å, 10 Tm at 3.25–4.58 Å
Tm ×4 at 0.2296 0.7500 0.1792; neighbours 6 Sb at 2.99–3.36 Å, 12 Tm at 3.41–4.57 Å
Tm ×4 at 0.2918 0.7500 0.6603; neighbours 5 Sb at 2.96–3.24 Å, 12 Tm at 3.35–4.57 Å
Sb ×8 at 0.3250 0.9917 0.9377; neighbours 9 Tm at 3.09–3.44 Å
Sb ×4 at 0.0234 0.2500 0.9023; neighbours 8 Tm at 2.95–3.36 Å
Volume 209.7 Å³ per formula unit, formation energy -8.27 eV per formula unit

PaCl4
Space group I4_1/amd (No. 141), 20 atoms in the conventional cell, origin choice 2
Cell: a = 8.376 Å, c = 7.425 Å
Pa ×4 at 0.0000 0.7500 0.1250; neighbours 8 Cl at 2.68–2.88 Å
Cl ×16 at 0.5000 0.0628 0.2994; neighbours 2 Pa at 2.68–2.88 Å
Volume 130.2 Å³ per formula unit, formation energy -11.10 eV per formula unit

SrMg14Mo
Space group Amm2 (No. 38), 32 atoms in the conventional cell
Cell: a = 10.352 Å, b = 6.367 Å, c = 11.324 Å
Sr ×2 at 0.5000 0.5000 0.6875; neighbours 10 Mg at 3.20–3.29 Å, 2 Mo at 3.21 Å
Mg ×2 at 0.0000 0.5000 0.6633; neighbours 12 Mg at 3.09–3.31 Å
Mg ×2 at 0.0000 0.0000 0.6663; neighbours 12 Mg at 3.17–3.32 Å
Mg ×4 at 0.5000 0.7509 0.4333; neighbours 2 Mo at 2.93–3.58 Å, 8 Mg at 3.07–3.40 Å, 2 Sr at 3.20–3.29 Å
Mg ×4 at 0.0000 0.7425 0.4173; neighbours 12 Mg at 3.03–3.42 Å
Mg ×8 at 0.2510 0.7602 0.5807; neighbours 10 Mg at 3.05–3.41 Å, 1 Mo at 3.10 Å, 1 Sr at 3.29 Å
Mg ×4 at 0.2297 0.0000 0.3370; neighbours 11 Mg at 3.03–3.40 Å, 1 Sr at 3.27 Å
Mg ×4 at 0.2742 0.5000 0.3179; neighbours 1 Mo at 3.01 Å, 11 Mg at 3.10–3.42 Å
Mo ×2 at 0.5000 0.0000 0.6505; neighbours 10 Mg at 2.93–3.58 Å, 2 Sr at 3.21 Å
Volume 373.2 Å³ per formula unit, formation energy 2.85 eV per formula unit

KC2NS2O4F6
Space group Pbcn (No. 60), 256 atoms in the conventional cell
Cell: a = 21.804 Å, b = 13.349 Å, c = 12.513 Å
C ×8 at 0.4251 0.7158 0.3549; neighbours 3 F at 1.32 Å, 1 S at 1.84 Å
C ×8 at 0.4174 0.5662 0.6207; neighbours 3 F at 1.32 Å, 1 S at 1.85 Å
C ×8 at 0.0780 0.5060 0.6513; neighbours 3 F at 1.32 Å, 1 S at 1.84 Å
C ×8 at 0.0876 0.7135 0.4196; neighbours 3 F at 1.32 Å, 1 S at 1.84 Å
N ×8 at 0.3410 0.6925 0.5112; neighbours 2 S at 1.57 Å, 1 K at 3.28 Å
N ×8 at 0.1604 0.6403 0.5785; neighbours 2 S at 1.57 Å, 1 K at 3.32 Å
O ×8 at 0.3327 0.5931 0.3369; neighbours 1 S at 1.44 Å, 2 K at 2.69–2.99 Å
O ×8 at 0.3122 0.7726 0.3420; neighbours 1 S at 1.43 Å, 2 K at 2.68–2.82 Å
O ×8 at 0.3148 0.6418 0.6906; neighbours 1 S at 1.44 Å, 2 K at 2.76–2.79 Å
O ×8 at 0.3093 0.5123 0.5514; neighbours 1 S at 1.43 Å, 2 K at 2.77–3.26 Å
O ×8 at 0.1932 0.5009 0.6928; neighbours 1 S at 1.43 Å, 2 K at 2.68–2.72 Å
O ×8 at 0.1619 0.4596 0.5104; neighbours 1 S at 1.43 Å, 2 K at 2.71–3.34 Å
O ×8 at 0.1946 0.6332 0.3837; neighbours 1 S at 1.43 Å, 2 K at 2.90–2.97 Å
O ×8 at 0.1897 0.7910 0.4843; neighbours 1 S at 1.44 Å, 2 K at 2.73–2.75 Å
F ×8 at 0.4607 0.6415 0.3874; neighbours 1 C at 1.32 Å
F ×8 at 0.4302 0.7251 0.2498; neighbours 1 C at 1.33 Å
F ×8 at 0.4424 0.7998 0.4015; neighbours 1 C at 1.32 Å
F ×8 at 0.4191 0.5176 0.7127; neighbours 1 C at 1.32 Å
F ×8 at 0.4384 0.5070 0.5443; neighbours 1 C at 1.32 Å
F ×8 at 0.4524 0.6470 0.6275; neighbours 1 C at 1.32 Å
F ×8 at 0.0701 0.4085 0.6660; neighbours 1 C at 1.33 Å
F ×8 at 0.0707 0.5530 0.7434; neighbours 1 C at 1.32 Å
F ×8 at 0.0369 0.5389 0.5823; neighbours 1 C at 1.32 Å
F ×8 at 0.0611 0.6274 0.3952; neighbours 1 C at 1.32 Å
F ×8 at 0.0894 0.7708 0.3332; neighbours 1 C at 1.32 Å
F ×8 at 0.0555 0.7593 0.4947; neighbours 1 C at 1.32 Å
S ×8 at 0.3444 0.6885 0.3858; neighbours 2 O at 1.43 Å, 1 N at 1.57 Å, 1 C at 1.84 Å
S ×8 at 0.3372 0.6019 0.5914; neighbours 2 O at 1.43 Å, 1 N at 1.57 Å, 1 C at 1.85 Å
S ×8 at 0.1565 0.5245 0.6011; neighbours 2 O at 1.43 Å, 1 N at 1.57 Å, 1 C at 1.84 Å
S ×8 at 0.1664 0.6919 0.4661; neighbours 2 O at 1.43 Å, 1 N at 1.57 Å, 1 C at 1.84 Å
K ×8 at 0.2546 0.4396 0.3675; neighbours 8 O at 2.68–2.90 Å
K ×8 at 0.2511 0.8198 0.6720; neighbours 8 O at 2.72–3.34 Å, 2 N at 3.28–3.32 Å
Volume 227.6 Å³ per formula unit, formation energy -23.14 eV per formula unit

Na15Sn4
Space group I-43d (No. 220), 76 atoms in the conventional cell
Cell: a = 13.006 Å
Na ×12 at 0.0000 0.2500 0.3750; neighbours 8 Na at 3.37 Å, 4 Sn at 3.51 Å
Na ×48 at 0.1518 0.9610 0.1239; neighbours 3 Sn at 3.18–3.47 Å, 10 Na at 3.28–4.11 Å
Sn ×16 at 0.2080 0.2080 0.2080; neighbours 12 Na at 3.18–3.51 Å
Volume 550.0 Å³ per formula unit, formation energy -3.57 eV per formula unit